Mixtures of solids and their lowest-energy products at 0 K (computed, machine-learned potential)

EuS + Be: no products of lower energy found
PdBr2 + SbBr3: no products of lower energy found
Zr3N4 + EuN: no products of lower energy found


Isostructural R2EuS4, R = Sm, Gd, Tb and Er, I-42d (No. 122) (±0.03 eV per atom)

compound,a (Å),c (Å),R–S distance (Å),formation energy from the elements (eV per formula unit)
Sm2EuS4,8.501,8.456,2.79,-16.95
Gd2EuS4,8.453,8.410,2.76,-16.93
Tb2EuS4,8.429,8.378,2.74,-16.90
Er2EuS4,8.385,8.316,2.70,-16.77


Mixtures of solids and their lowest-energy products at 0 K

EuS + Rh: no products of lower energy found
PdSe + USe3: no products of lower energy found
2 MgSe + GeSe2 -> Mg2GeSe4   -18 ± 20 kJ/mol
PtS + 2 P2S3 -> PtP2 + P2S7   -83 ± 30 kJ/mol
3 Rb2Se + 2 Ce -> 5 Rb + CeSe + RbCeSe2   -117 ± 40 kJ/mol
Pm2Se3 + Mg -> MgSe + 2 PmSe   -58 ± 20 kJ/mol


EuS + Tm: no products of lower energy found

NiCl2 + Cd → Ni + CdCl2
Formation energies (kcal/mol): NiCl2 −74.67; Cd 0.00; Ni 0.00; CdCl2 −94.25.
ΔE = 1×(0.00) + 1×(−94.25) − 1×(−74.67) − 1×(0.00) ≈ −20 ± 1.8 kcal/mol

ErCl3 + Nb: no products of lower energy found

LiBr + Cu: no products of lower energy found

3 Pr2Se3 + 5 GeSe → 2 Ge + Pr6Ge3Se14
Formation energies (kcal/mol): Pr2Se3 −255.2; GeSe −11.2; Ge 0.0; Pr6Ge3Se14 −834.5.
ΔE = 2×(0.0) + 1×(−834.5) − 3×(−255.2) − 5×(−11.2) ≈ −13 ± 20 kcal/mol

TcBr4 + TiBr4: no products of lower energy found

TiF4 + IrF3: no products of lower energy found

2 CaO + Sb2O5 → Ca2Sb2O7
Formation energies (kcal/mol): CaO −152; Sb2O5 −243; Ca2Sb2O7 −624.
ΔE = 1×(−624) − 2×(−152) − 1×(−243) = −77 ± 4 kcal/mol